Crystal structures (computed, from a machine-learned potential, ±0.05 eV/atom)

### Cu2HoSeO2
Space group P3m1 (No. 156), 6 atoms in the conventional cell
Cell: a = 3.529 Å, c = 9.204 Å
Ho ×1 at 0.3333 0.6667 0.4907
Cu ×1 at 0.6667 0.3333 0.8027
Cu ×1 at 0.0000 0.0000 0.1730
Se ×1 at 0.6667 0.3333 0.0455
O ×1 at 0.0000 0.0000 0.3840
O ×1 at 0.6667 0.3333 0.6041
Volume 99.3 Å³ per formula unit, formation energy -1.787 eV/atom

---

### Y2TiGe2
Space group P-3m1 (No. 164), 5 atoms in the conventional cell
Cell: a = 3.937 Å, c = 8.855 Å
Y ×2 at 0.6667 0.3333 0.1636
Ti ×1 at 0.0000 0.0000 0.5000
Ge ×2 at 0.6667 0.3333 0.6478
Volume 118.9 Å³ per formula unit, formation energy -0.529 eV/atom

* * *

Lowest-energy products of mixtures of solids, 0 K

Ho2Se3 + 2 Ti = 2 HoSe + Ti2Se
Formation energies (kJ/mol): Ho2Se3 -1037.9; Ti 0.0; HoSe -390.4; Ti2Se -275.4.
ΔE = 2×(-390.4) + 1×(-275.4) − 1×(-1037.9) − 2×(0.0) ≈ -18 ± 30 kJ/mol

ThF4 + ScF3: no products of lower energy found

SrS + Y2S3 = SrY2S4
Formation energies (kJ/mol): SrS -480; Y2S3 -1175; SrY2S4 -1681.
ΔE = 1×(-1681) − 1×(-480) − 1×(-1175) = -26 ± 15 kJ/mol

Rh2Se3 + Hg: no products of lower energy found

PtTe + Eu = Pt + EuTe
Formation energies (kJ/mol): PtTe -59; Eu 0; Pt 0; EuTe -386.
ΔE = 1×(0) + 1×(-386) − 1×(-59) − 1×(0) = -327 ± 11 kJ/mol

3 Tb2O3 + Sb2O5 = 2 Tb3SbO7
Formation energies (kJ/mol): Tb2O3 -1860; Sb2O5 -1018; Tb3SbO7 -3489.
ΔE = 2×(-3489) − 3×(-1860) − 1×(-1018) = -380 ± 40 kJ/mol

LaCl3 + YbCl3: no products of lower energy found

BaCl2 + Y: no products of lower energy found

* * *

Polymorphs of MgHoSe3 (±3 kJ/mol)

1) P-1, 118.8 Å³ per formula unit, relative energy 0.0 kJ/mol; a = 5.840 Å, b = 7.064 Å, c = 7.153 Å, α = 111.9 °, β = 97.0 °, γ = 113.7 °
   Ho (0.064, 0.849, 0.196): 7 Se at 2.83–3.32 Å
   Mg (0.329, 0.668, 0.500): 6 Se at 2.67–2.72 Å
   Se (0.855, 0.400, 0.192): 2 Mg at 2.68–2.70 Å, 2 Ho at 2.89 Å
   Se (0.312, 0.296, 0.196): 2 Mg at 2.67–2.69 Å, 2 Ho at 2.88–2.90 Å
   Se (0.667, 0.922, 0.350): 2 Mg at 2.67–2.72 Å, 3 Ho at 2.83–3.32 Å
2) R-3, 127.3 Å³ per formula unit, relative energy 25.3 kJ/mol; a = 7.014 Å, c = 17.921 Å
   Ho (0.667, 0.333, 0.680): 6 Se at 2.78–2.83 Å
   Mg (0.333, 0.667, 0.819): 6 Se at 2.64–2.79 Å
   Se (0.654, 0.679, 0.915): 2 Mg at 2.64–2.79 Å, 2 Ho at 2.78–2.83 Å

* * *

Lowest-energy products of mixtures of solids, 0 K

Ho2Se3 + Os: no products of lower energy found
EuI2 + RhI3: no products of lower energy found
K2Se + Cu: no products of lower energy found
SbCl3 + PrCl3: no products of lower energy found

* * *

Crystal structure (±0.03 eV per atom)

Ho4FeSe7
Space group Cm (No. 8), 24 atoms in the conventional cell
Cell: a = 12.890 Å, b = 3.929 Å, c = 11.826 Å, β = 105.59 °
Ho ×2 at 0.8124 0.5000 0.2172; neighbours 8 Se at 2.81–3.36 Å
Ho ×2 at 0.6972 0.0000 0.8053; neighbours 7 Se at 2.81–3.06 Å
Ho ×2 at 0.5050 0.5000 0.0063; neighbours 6 Se at 2.75–2.82 Å
Ho ×2 at 0.8839 0.0000 0.5639; neighbours 6 Se at 2.75–2.89 Å
Fe ×2 at 0.6126 0.5000 0.4251; neighbours 6 Se at 2.57–2.72 Å
Se ×2 at 0.7507 0.5000 0.6373; neighbours 1 Fe at 2.66 Å, 4 Ho at 2.89–3.00 Å
Se ×2 at 0.7260 0.0000 0.3527; neighbours 2 Fe at 2.72 Å, 3 Ho at 2.77–2.94 Å
Se ×2 at 0.6675 0.0000 0.0534; neighbours 5 Ho at 2.82–3.06 Å
Se ×2 at 0.8433 0.5000 0.9492; neighbours 5 Ho at 2.81–3.30 Å
Se ×2 at 0.9705 0.0000 0.2256; neighbours 1 Fe at 2.57 Å, 3 Ho at 2.75–2.81 Å
Se ×2 at 0.5366 0.5000 0.7827; neighbours 4 Ho at 2.78–2.81 Å
Se ×2 at 0.9942 0.5000 0.4814; neighbours 2 Fe at 2.68 Å, 3 Ho at 2.75–3.36 Å
Volume 288.4 Å³ per formula unit, formation energy -21.97 eV per formula unit

* * *

Polymorphs of Ho2Se3O9 (±2 kcal/mol)

A) P2_1/c, 189.6 Å³ per formula unit, energy above the lowest 11.2 kcal/mol; a = 6.733 Å, b = 7.974 Å, c = 15.461 Å, β = 114.0 °
   Ho: 9 to 10 O at 2.29–2.66 Å
   Se: 3 O at 1.67–1.72 Å
   O: 1 Se at 1.67–1.72 Å, 1 to 3 Ho at 2.29–2.66 Å

B) P-1, 208.8 Å³ per formula unit, energy above the lowest 0.0 kcal/mol; a = 6.987 Å, b = 7.985 Å, c = 8.899 Å, α = 71.4 °, β = 70.2 °, γ = 66.2 °
   Ho: 7 to 8 O at 2.19–2.53 Å
   Se: 3 O at 1.66–1.72 Å
   O: 1 Se at 1.66–1.72 Å, 1 to 2 Ho at 2.19–2.53 Å

C) P6_3/m, 245.3 Å³ per formula unit, energy above the lowest 19.0 kcal/mol; a = 8.372 Å, c = 8.084 Å
   Ho: 6 O at 2.18–2.33 Å
   Se: 3 O at 1.67–1.71 Å
   O: 1 Se at 1.67–1.71 Å, 1 to 2 Ho at 2.18–2.33 Å